Crystal structures (calculated, ±0.03 eV per atom)

### MoW3Te2Se2S4
Space group P3m1 (No. 156), 12 atoms in the conventional cell
Cell: a = 3.265 Å, c = 35.215 Å
Te ×1 at 0.6667 0.3333 0.4131
Te ×1 at 0.6667 0.3333 0.5215
Mo ×1 at 0.3333 0.6667 0.1003
W ×1 at 0.3333 0.6667 0.4673
W ×1 at 0.6667 0.3333 0.2784
W ×1 at 0.6667 0.3333 0.6569
Se ×1 at 0.6667 0.3333 0.0529
Se ×1 at 0.6667 0.3333 0.1477
S ×1 at 0.3333 0.6667 0.3219
S ×1 at 0.3333 0.6667 0.7004
S ×1 at 0.3333 0.6667 0.2349
S ×1 at 0.3333 0.6667 0.6134
Volume 325.0 Å³ per formula unit, formation energy -7.14 eV per formula unit

### MoWTe2SeS
Space group P3m1 (No. 156), 12 atoms in the conventional cell
Cell: a = 3.357 Å, c = 36.091 Å
Te ×1 at 0.0000 0.0000 0.7124
Te ×1 at 0.3333 0.6667 0.4104
Te ×1 at 0.3333 0.6667 0.5141
Te ×1 at 0.0000 0.0000 0.6089
Mo ×1 at 0.0000 0.0000 0.1047
Mo ×1 at 0.3333 0.6667 0.2753
W ×1 at 0.0000 0.0000 0.4622
W ×1 at 0.3333 0.6667 0.6607
Se ×1 at 0.0000 0.0000 0.3207
Se ×1 at 0.0000 0.0000 0.2299
S ×1 at 0.3333 0.6667 0.0631
S ×1 at 0.3333 0.6667 0.1464
Volume 176.1 Å³ per formula unit, formation energy -2.49 eV per formula unit

### Mo2WTe2Se2S2
Space group P3m1 (No. 156), 9 atoms in the conventional cell
Cell: a = 3.308 Å, c = 28.378 Å
Te ×1 at 0.3333 0.6667 0.0531
Te ×1 at 0.3333 0.6667 0.1857
Mo ×1 at 0.0000 0.0000 0.1193
Mo ×1 at 0.3333 0.6667 0.3511
W ×1 at 0.0000 0.0000 0.5705
Se ×1 at 0.3333 0.6667 0.5120
Se ×1 at 0.3333 0.6667 0.6290
S ×1 at 0.0000 0.0000 0.4045
S ×1 at 0.0000 0.0000 0.2978
Volume 268.9 Å³ per formula unit, formation energy -5.05 eV per formula unit

### MoW3Te4Se2S2
Space group P3m1 (No. 156), 12 atoms in the conventional cell
Cell: a = 3.358 Å, c = 36.798 Å
Te ×1 at 0.3333 0.6667 0.3274
Te ×1 at 0.6667 0.3333 0.4203
Te ×1 at 0.6667 0.3333 0.5219
Te ×1 at 0.3333 0.6667 0.2258
Mo ×1 at 0.3333 0.6667 0.0995
W ×1 at 0.3333 0.6667 0.4711
W ×1 at 0.6667 0.3333 0.2766
W ×1 at 0.6667 0.3333 0.6557
Se ×1 at 0.3333 0.6667 0.7004
Se ×1 at 0.3333 0.6667 0.6110
S ×1 at 0.6667 0.3333 0.0587
S ×1 at 0.6667 0.3333 0.1403
Volume 359.4 Å³ per formula unit, formation energy -4.63 eV per formula unit

### MoW3Te2Se4S2
Space group P3m1 (No. 156), 12 atoms in the conventional cell
Cell: a = 3.298 Å, c = 35.457 Å
Te ×1 at 0.3333 0.6667 0.4113
Te ×1 at 0.3333 0.6667 0.5181
Mo ×1 at 0.0000 0.0000 0.1022
W ×1 at 0.0000 0.0000 0.4647
W ×1 at 0.3333 0.6667 0.2780
W ×1 at 0.3333 0.6667 0.6580
Se ×1 at 0.0000 0.0000 0.7049
Se ×1 at 0.3333 0.6667 0.0555
Se ×1 at 0.3333 0.6667 0.1489
Se ×1 at 0.0000 0.0000 0.6110
S ×1 at 0.0000 0.0000 0.3209
S ×1 at 0.0000 0.0000 0.2351
Volume 334.0 Å³ per formula unit, formation energy -6.51 eV per formula unit

### Mo3WTe4Se2S2
Space group P3m1 (No. 156), 12 atoms in the conventional cell
Cell: a = 3.358 Å, c = 35.986 Å
Te ×1 at 0.3333 0.6667 0.3322
Te ×1 at 0.3333 0.6667 0.7075
Te ×1 at 0.3333 0.6667 0.2287
Te ×1 at 0.3333 0.6667 0.6038
Mo ×1 at 0.3333 0.6667 0.0988
Mo ×1 at 0.3333 0.6667 0.4679
Mo ×1 at 0.6667 0.3333 0.2805
W ×1 at 0.6667 0.3333 0.6557
Se ×1 at 0.6667 0.3333 0.4223
Se ×1 at 0.6667 0.3333 0.5134
S ×1 at 0.6667 0.3333 0.0572
S ×1 at 0.6667 0.3333 0.1406
Volume 351.4 Å³ per formula unit, formation energy -5.62 eV per formula unit